Relaxed crystal structures (computed, ±5 kJ/mol per atom)

### Tb2Rh3Ge5
Space group C2/c (No. 15), 40 atoms in the conventional cell
Cell: a = 11.298 Å, b = 12.021 Å, c = 5.821 Å, β = 118.61 °
Tb ×8 at 0.2306 0.6375 0.2350; neighbours 10 Ge at 2.98–3.34 Å, 7 Rh at 3.13–3.61 Å, 4 Tb at 3.97–4.40 Å
Ge ×8 at 0.6687 0.4038 0.1696; neighbours 3 Rh at 2.38–2.54 Å, 2 Ge at 2.64 Å, 4 Tb at 2.98–3.26 Å
Ge ×4 at 0.0000 0.2088 0.2500; neighbours 3 Rh at 2.40–2.49 Å, 2 Ge at 2.64 Å, 4 Tb at 3.12–3.34 Å
Ge ×4 at 0.0000 0.5114 0.2500; neighbours 4 Rh at 2.44–2.47 Å, 4 Tb at 3.05–3.30 Å
Ge ×4 at 0.0000 0.7774 0.2500; neighbours 3 Rh at 2.51–2.70 Å, 2 Ge at 2.65 Å, 4 Tb at 3.14–3.25 Å
Rh ×8 at 0.9021 0.3580 0.3765; neighbours 5 Ge at 2.38–2.51 Å, 5 Tb at 3.13–3.61 Å, 1 Rh at 3.19 Å
Rh ×4 at 0.0000 0.0017 0.2500; neighbours 6 Ge at 2.47–2.70 Å, 2 Rh at 2.91 Å, 4 Tb at 3.42–3.51 Å
Volume 173.5 Å³ per formula unit, formation energy -833 kJ/mol

### MgCo5CuO8
Space group P-1 (No. 2), 15 atoms in the conventional cell
Cell: a = 5.739 Å, b = 5.807 Å, c = 5.908 Å, α = 118.42 °, β = 118.87 °, γ = 90.50 °
Mg ×1 at 0.0000 0.0000 0.0000; neighbours 6 O at 2.02–2.12 Å
Co ×1 at 0.5000 0.0000 0.5000; neighbours 6 O at 1.91 Å
Co ×1 at 0.5000 0.5000 0.5000; neighbours 6 O at 2.09–2.21 Å
Co ×1 at 0.0000 0.0000 0.5000; neighbours 6 O at 1.97–2.12 Å
Co ×1 at 0.0000 0.5000 0.0000; neighbours 6 O at 2.05–2.18 Å
Co ×1 at 0.5000 0.0000 0.0000; neighbours 6 O at 2.05–2.15 Å
Cu ×1 at 0.5000 0.5000 0.0000; neighbours 6 O at 2.01–2.32 Å
O ×2 at 0.2416 0.2080 0.4665; neighbours 3 Co at 1.92–2.11 Å, 1 Mg at 2.02 Å, 1 Cu at 2.32 Å
O ×2 at 0.2625 0.7701 0.5034; neighbours 5 Co at 1.91–2.18 Å
O ×2 at 0.7528 0.7514 0.0111; neighbours 1 Cu at 2.01 Å, 4 Co at 2.05–2.21 Å, 1 Mg at 2.06 Å
O ×2 at 0.2860 0.7707 0.0575; neighbours 3 Co at 1.92–2.05 Å, 1 Cu at 2.01 Å, 1 Mg at 2.12 Å
Volume 144.2 Å³ per formula unit, formation energy -1974 kJ/mol

### Sr3Ga2Ge3O12
Space group Ia-3d (No. 230), 160 atoms in the conventional cell
Cell: a = 12.490 Å
Sr ×24 at 0.8750 0.5000 0.2500; neighbours 8 O at 2.46–2.60 Å
Ga ×16 at 0.7500 0.2500 0.2500; neighbours 6 O at 2.01 Å
Ge ×24 at 0.2500 0.8750 0.0000; neighbours 4 O at 1.77 Å
O ×96 at 0.4534 0.6492 0.9627; neighbours 1 Ge at 1.77 Å, 1 Ga at 2.01 Å, 2 Sr at 2.46–2.60 Å
Volume 243.6 Å³ per formula unit, formation energy -4956 kJ/mol
Same arrangement of atoms: Sr3Ga2Si3O12, Mg2Lu3Si3O12, Ca3Cu2Si3O12, Li3Nd3W2O12

### CuSe2
Space group Pnnm (No. 58), 6 atoms in the conventional cell
Cell: a = 4.980 Å, b = 6.194 Å, c = 3.727 Å
Cu ×2 at 0.5000 0.5000 0.5000; neighbours 6 Se at 2.54–2.56 Å
Se ×4 at 0.6849 0.8862 0.5000; neighbours 1 Se at 2.32 Å, 3 Cu at 2.54–2.56 Å
Volume 57.5 Å³ per formula unit, formation energy -47 kJ/mol

### Tb2Rh3Al9
Space group Cmcm (No. 63), 56 atoms in the conventional cell
Cell: a = 12.919 Å, b = 7.556 Å, c = 9.429 Å
Tb ×8 at 0.1619 0.1664 0.7500; neighbours 11 Al at 3.03–3.12 Å, 6 Rh at 3.39–3.45 Å, 3 Tb at 4.18–4.41 Å
Al ×4 at 0.0000 0.8715 0.7500; neighbours 2 Rh at 2.55 Å, 6 Al at 2.74 Å, 2 Tb at 3.06 Å
Al ×16 at 0.8327 0.8318 0.9261; neighbours 3 Rh at 2.53–2.60 Å, 5 Al at 2.74–2.90 Å, 3 Tb at 3.03–3.06 Å
Al ×8 at 0.0000 0.6667 0.4494; neighbours 3 Rh at 2.56–2.60 Å, 5 Al at 2.69–2.86 Å, 2 Tb at 3.08 Å
Al ×8 at 0.8946 0.5550 0.7500; neighbours 2 Rh at 2.54 Å, 6 Al at 2.72–2.86 Å, 2 Tb at 3.03–3.12 Å
Rh ×8 at 0.1718 0.5000 0.0000; neighbours 8 Al at 2.53–2.60 Å, 4 Tb at 3.43–3.45 Å
Rh ×4 at 0.0000 0.0000 0.0000; neighbours 8 Al at 2.55–2.60 Å, 4 Tb at 3.39 Å
Volume 230.1 Å³ per formula unit, formation energy -1167 kJ/mol

### NaCeTi2O6
Space group R32 (No. 155), 30 atoms in the conventional cell
Cell: a = 5.430 Å, c = 13.211 Å
Na ×3 at 0.3333 0.6667 0.1667; neighbours 12 O at 2.40–3.03 Å
Ce ×3 at 0.3333 0.6667 0.6667; neighbours 12 O at 2.38–3.05 Å
Ti ×6 at 0.3333 0.6667 0.4174; neighbours 6 O at 1.94 Å
O ×9 at 0.7757 0.6667 0.1667; neighbours 2 Ti at 1.94 Å, 2 Na at 2.40–3.03 Å, 2 Ce at 2.72 Å
O ×9 at 0.0000 0.5616 0.0000; neighbours 2 Ti at 1.95 Å, 2 Ce at 2.38–3.05 Å, 2 Na at 2.72 Å
Volume 112.4 Å³ per formula unit, formation energy -3192 kJ/mol
Same arrangement of atoms: SrLaFe2O6

### Y3Se4
Space group C2/m (No. 12), 56 atoms in the conventional cell
Cell: a = 13.872 Å, b = 8.079 Å, c = 13.817 Å, β = 109.04 °
Y ×8 at 0.0025 0.2585 0.7538; neighbours 6 Se at 2.78–2.92 Å
Y ×2 at 0.0000 0.0000 0.0000; neighbours 6 Se at 2.83 Å
Y ×4 at 0.7568 0.5000 0.7546; neighbours 6 Se at 2.80–2.88 Å
Y ×4 at 0.7500 0.7500 0.0000; neighbours 6 Se at 2.83–2.85 Å
Y ×2 at 0.0000 0.0000 0.5000; neighbours 6 Se at 2.84–2.85 Å
Y ×4 at 0.2500 0.7500 0.5000; neighbours 6 Se at 2.81–2.87 Å
Se ×8 at 0.8759 0.7526 0.8746; neighbours 4 Y at 2.79–2.83 Å
Se ×4 at 0.8716 0.5000 0.1248; neighbours 4 Y at 2.78–2.83 Å
Se ×4 at 0.8748 0.0000 0.1259; neighbours 6 Y at 2.83–2.86 Å
Se ×8 at 0.3730 0.7448 0.3741; neighbours 4 Y at 2.81–2.87 Å
Se ×4 at 0.8751 0.0000 0.6282; neighbours 5 Y at 2.85–2.92 Å
Se ×4 at 0.8785 0.5000 0.6213; neighbours 5 Y at 2.84–2.88 Å
Volume 183.0 Å³ per formula unit, formation energy -1442 kJ/mol

### HoMn6Sn6
Space group P6/mmm (No. 191), 13 atoms in the conventional cell
Cell: a = 5.471 Å, c = 8.963 Å
Ho ×1 at 0.0000 0.0000 0.0000; neighbours 8 Sn at 3.01–3.16 Å, 12 Mn at 3.52 Å
Mn ×6 at 0.0000 0.5000 0.7522; neighbours 6 Sn at 2.73–2.85 Å, 4 Mn at 2.74 Å, 2 Ho at 3.52 Å
Sn ×2 at 0.0000 0.0000 0.6642; neighbours 6 Mn at 2.85 Å, 1 Sn at 2.94 Å, 1 Ho at 3.01 Å
Sn ×2 at 0.3333 0.6667 0.5000; neighbours 6 Mn at 2.76 Å, 3 Sn at 3.16 Å
Sn ×2 at 0.6667 0.3333 0.0000; neighbours 6 Mn at 2.73 Å, 3 Sn at 3.16 Å, 3 Ho at 3.16 Å
Volume 232.3 Å³ per formula unit, formation energy -305 kJ/mol
Same arrangement of atoms: TbMn6Sn6, YV6Sn6, MgMn6Sn6, DyMn6Sn6

---

Relaxed crystal structure (±0.03 eV per atom)

NaLi3MgCl6
Space group R-3m (No. 166), 33 atoms in the conventional cell
Cell: a = 9.480 Å, c = 8.764 Å
Na ×3 at 0.3333 0.6667 0.6667; neighbours 6 Cl at 3.46 Å
Li ×9 at 0.8333 0.6667 0.6667; neighbours 4 Cl at 2.46 Å
Mg ×3 at 0.0000 0.0000 0.5000; neighbours 6 Cl at 2.45 Å
Cl ×18 at 0.1225 0.2450 0.6588; neighbours 1 Mg at 2.45 Å, 2 Li at 2.46 Å, 1 Na at 3.46 Å
Volume 227.4 Å³ per formula unit, formation energy -22.30 eV per formula unit